# Crystal structure (computed, ±0.7 kcal/mol per atom)

### CuTb3SnSe7
Space group P6_3 (No. 173), 24 atoms in the conventional cell
Cell: a = 10.196 Å, c = 6.284 Å
Tb ×6; neighbours 8 Se at 2.84–3.58 Å
Cu ×2; neighbours 3 Se at 2.36 Å
Sn ×2; neighbours 4 Se at 2.49–2.52 Å
Se ×6; neighbours 1 Sn at 2.52 Å, 3 Tb at 2.95–3.21 Å
Se ×2; neighbours 1 Sn at 2.49 Å, 3 Tb at 2.97 Å
Se ×6; neighbours 1 Cu at 2.36 Å, 4 Tb at 2.84–3.58 Å
Volume 282.9 Å³ per formula unit, formation energy -419 kcal/mol
Same arrangement of atoms: CuY3GeS7, CuDy3SnS7, CuSm3SnS7, CuEr3SnS7